## Bond lengths by coordination number (calculated, from a machine-learned potential)

bond: Y(II)–O, Nb(II)–O, Mo(II)–O, Cd(II)–O
neighbours: 6, 6, 6, 6
average length, median (Å): 2.21, 2.18, 2.17, 2.29
average length, middle 80% (Å): 2.19–2.28, 2.14–2.23, 2.04–2.21, 2.21–2.37
crystals: 13, 17, 5, 59
example: CaMg6YO8, SrMg6NbO8, MgZnLa2MoO6, CsCdP3O9